Mixtures of solids and their lowest-energy products at 0 K (calculated)

CsF + 2 AuF3 → CsAu2F7   -35 ± 1.7 kcal/mol
SrBr2 + BiBr3: no products of lower energy found

* * *

WBr6 + AgBr: no products of lower energy found

AsCl3 + Os: no products of lower energy found